Relaxed crystal structure (computed, machine-learned potential, ±3 kJ/mol per atom)

### Er2ZrS5
Space group Pnma (No. 62), 32 atoms in the conventional cell
Cell: a = 11.437 Å, b = 7.656 Å, c = 7.179 Å
Er ×8 at 0.6791 0.4973 0.0212; neighbours 8 S at 2.76–2.94 Å
Zr ×4 at 0.5060 0.7500 0.5773; neighbours 7 S at 2.51–2.68 Å
S ×8 at 0.4042 0.9621 0.3383; neighbours 2 Zr at 2.51–2.63 Å, 2 Er at 2.76–2.78 Å
S ×4 at 0.6817 0.7500 0.3295; neighbours 1 Zr at 2.68 Å, 4 Er at 2.83–2.94 Å
S ×4 at 0.5025 0.7500 0.9510; neighbours 1 Zr at 2.68 Å, 4 Er at 2.82–2.84 Å
S ×4 at 0.2904 0.7500 0.6921; neighbours 1 Zr at 2.60 Å, 4 Er at 2.78–2.82 Å
Volume 157.2 Å³ per formula unit, formation energy -1681 kJ/mol